## Crystal structures (computed, machine-learned potential, ±0.05 eV/atom)

### Na14Mg8Si3S9O48
Space group P1 (No. 1), 246 atoms in the conventional cell
Cell: a = 8.864 Å, b = 15.400 Å, c = 21.436 Å, α = 90.00 °, β = 90.16 °, γ = 90.02 °
Na: neighbours 6 to 10 O at 2.18–3.05 Å
Mg: neighbours 6 O at 1.88–2.54 Å
Si: neighbours 4 O at 1.61–1.66 Å
S: neighbours 4 O at 1.45–1.50 Å
O: neighbours 0 to 1 S at 1.45–1.50 Å, 1 Mg at 1.88–2.54 Å, 0 to 3 Na at 2.18–3.05 Å, 0 to 1 Si at 1.61–1.66 Å
Volume 975.4 Å³ per formula unit, formation energy -2.330 eV/atom

### Pr4Er11S22
Space group C2/m (No. 12), 74 atoms in the conventional cell
Cell: a = 38.762 Å, b = 3.925 Å, c = 11.242 Å, β = 91.86 °
Pr ×4 at 0.1046 0.0000 0.0113
Pr ×4 at 0.3676 0.0000 0.3496
Er ×4 at 0.2981 0.5000 0.0573
Er ×4 at 0.4616 0.0000 0.2717
Er ×4 at 0.1585 0.5000 0.3011
Er ×4 at 0.2644 0.0000 0.3517
Er ×4 at 0.0700 0.0000 0.3588
Er ×2 at 0.0000 0.0000 0.0000
S ×4 at 0.0879 0.0000 0.7537
S ×4 at 0.1883 0.0000 0.6916
S ×4 at 0.2794 0.0000 0.5913
S ×4 at 0.4427 0.0000 0.4928
S ×4 at 0.1355 0.0000 0.4531
S ×4 at 0.0932 0.5000 0.2102
S ×4 at 0.4531 0.0000 0.0309
S ×4 at 0.3508 0.0000 0.0926
S ×4 at 0.1687 0.0000 0.1511
S ×4 at 0.0077 0.0000 0.2413
S ×4 at 0.2552 0.0000 0.1190
Volume 854.8 Å³ per formula unit, formation energy -2.430 eV/atom

### ErFe6Sn4Ge2
Space group P6/mmm (No. 191), 13 atoms in the conventional cell
Cell: a = 5.267 Å, c = 8.640 Å
Er ×1 at 0.0000 0.0000 0.0000
Fe ×6 at 0.5000 0.0000 0.2333
Sn ×2 at 0.3333 0.6667 0.5000
Sn ×2 at 0.0000 0.0000 0.3357
Ge ×2 at 0.3333 0.6667 0.0000
Volume 207.6 Å³ per formula unit, formation energy -0.225 eV/atom

### LiPdAl
Space group P-6m2 (No. 187), 3 atoms in the conventional cell
Cell: a = 4.167 Å, c = 2.690 Å
Li ×1 at 0.3333 0.6667 0.0000
Al ×1 at 0.0000 0.0000 0.0000
Pd ×1 at 0.6667 0.3333 0.5000
Volume 40.5 Å³ per formula unit, formation energy -0.519 eV/atom

* * *

## Crystal structure (±0.03 eV per atom)

LiMnNbO4
Space group P4_322 (No. 95), 28 atoms in the conventional cell
Cell: a = 6.163 Å, c = 8.475 Å
Li ×4 at 0.5000 0.7235 0.0000
Mn ×4 at 0.2461 0.7539 0.3750
Nb ×4 at 0.7209 0.0000 0.2500
O ×8 at 0.5294 0.7651 0.2530
O ×8 at 0.7691 0.9817 0.0189
Volume 80.5 Å³ per formula unit, formation energy −18.14 eV per formula unit
Same arrangement of atoms: LiZnNbO4, LiCoSbO4, LiCoNbO4, LiCrFeO4